## Mixtures of solids and their lowest-energy products at 0 K (calculated, from a machine-learned potential)

3 GeSe + 2 Al = 3 Ge + Al2Se3   -3.81 ± 0.3 eV
TbI3 + Dy = Tb + DyI3   -0.04 ± 0.1 eV

* * *

## Crystal structures of GeSe (±0.3 kcal/mol)

A) Pnma, 45.3 Å³ per formula unit, relative energy 0.0 kcal/mol
   Ge: 3 Se at 2.56 Å
   Se: 3 Ge at 2.56 Å
B) Fm-3m, 43.5 Å³ per formula unit, relative energy 2.1 kcal/mol
   Ge: 6 Se at 2.79 Å
   Se: 6 Ge at 2.79 Å

* * *

## Mixtures of solids and their lowest-energy products at 0 K

GeSe2 + Yb2Se3: no products of lower energy found
PbF4 + EuF2 → EuF3 + PbF3   -75 ± 1.3 kcal/mol
3 GeF2 + 2 La → 3 Ge + 2 LaF3   -375 ± 5 kcal/mol
2 AuF3 + 3 Ca → 2 Au + 3 CaF2   -707 ± 5 kcal/mol
DyI3 + TlI3: no products of lower energy found
Al2Se3 + Rb2Se: no products of lower energy found
5 Sm2Se3 + 8 PuSe2 → 4 Pu2Se3 + Sm10Se19   -14 ± 30 kcal/mol
Tm2Te3 + Ho → HoTe + 2 TmTe   -30 ± 5 kcal/mol

* * *

GeSe2 + Mo = Ge + MoSe2   -1.32 ± 0.15 eV
IrBr3 + FeBr2: no products of lower energy found
NbI5 + GaI3: no products of lower energy found
La2Se3 + CdSe: no products of lower energy found
3 NiI2 + 2 Y = 3 Ni + 2 YI3   -10.04 ± 0.2 eV
ThO2 + Ru: no products of lower energy found
5 PCl3 + 3 Pa = 5 P + 3 PaCl5   -20.40 ± 0.5 eV
3 SnTe + 2 Ho = 3 Sn + Ho2Te3   -6.47 ± 0.3 eV